Relaxed crystal structures (computed, ±3 kJ/mol per atom)

NbF5
Space group C2/m (No. 12), 48 atoms in the conventional cell
Cell: a = 9.462 Å, b = 14.270 Å, c = 4.956 Å, β = 97.60 °
Nb ×4 at 0.2392 0.5000 0.2591; neighbours 6 F at 1.82–2.07 Å
Nb ×4 at 0.0000 0.7963 0.0000; neighbours 6 F at 1.82–2.06 Å
F ×8 at 0.1199 0.7120 0.8728; neighbours 1 Nb at 1.82 Å
F ×4 at 0.6295 0.5000 0.4320; neighbours 1 Nb at 1.84 Å
F ×4 at 0.8431 0.5000 0.1030; neighbours 1 Nb at 1.86 Å
F ×8 at 0.8688 0.5966 0.6429; neighbours 1 Nb at 1.82 Å
F ×8 at 0.6225 0.5958 0.8785; neighbours 2 Nb at 2.06 Å
F ×8 at 0.1103 0.1852 0.3324; neighbours 1 Nb at 1.85 Å
Volume 82.9 Å³ per formula unit, formation energy -1830 kJ/mol

NbF4
Space group I4/mmm (No. 139), 10 atoms in the conventional cell
Cell: a = 4.090 Å, c = 7.989 Å
Nb ×2 at 0.5000 0.5000 0.5000; neighbours 6 F at 1.86–2.05 Å
F ×4 at 0.5000 0.5000 0.2669; neighbours 1 Nb at 1.86 Å
F ×4 at 0.5000 0.0000 0.5000; neighbours 2 Nb at 2.05 Å
Volume 66.8 Å³ per formula unit, formation energy -1479 kJ/mol
Same arrangement of atoms: PbF4, SnF4

NbF5
Space group C2/m (No. 12), 48 atoms in the conventional cell
Cell: a = 10.402 Å, b = 13.807 Å, c = 4.729 Å, β = 104.89 °
Nb ×4 at 0.7376 0.0000 0.6021; neighbours 6 F at 1.83–2.07 Å
Nb ×4 at 0.5000 0.7060 0.0000; neighbours 6 F at 1.82–2.06 Å
F ×4 at 0.8181 0.0000 0.2924; neighbours 1 Nb at 1.86 Å
F ×4 at 0.5866 0.0000 0.3011; neighbours 1 Nb at 1.83 Å
F ×8 at 0.6651 0.0995 0.7661; neighbours 1 Nb at 1.83 Å
F ×8 at 0.8974 0.0910 0.7712; neighbours 2 Nb at 2.06 Å
F ×8 at 0.3869 0.6875 0.2397; neighbours 1 Nb at 1.85 Å
F ×8 at 0.3911 0.7911 0.7570; neighbours 1 Nb at 1.82 Å
Volume 82.0 Å³ per formula unit, formation energy -1812 kJ/mol